## Crystal structure (calculated, from a machine-learned potential, ±1.2 kcal/mol per atom)

NdNiSi2
Space group Cmcm (No. 63), 16 atoms in the conventional cell
Cell: a = 4.109 Å, b = 16.370 Å, c = 4.025 Å
Nd ×4; neighbours 10 Si at 3.07–3.17 Å, 5 Ni at 3.12–3.48 Å, 6 Nd at 4.03–4.11 Å
Si ×4; neighbours 4 Ni at 2.31–2.34 Å, 4 Nd at 3.08–3.12 Å
Si ×4; neighbours 1 Ni at 2.29 Å, 2 Si at 2.41 Å, 6 Nd at 3.07–3.17 Å
Ni ×4; neighbours 5 Si at 2.29–2.34 Å, 5 Nd at 3.12–3.48 Å
Volume 67.7 Å³ per formula unit, formation energy -79 kcal/mol